Relaxed crystal structure (calculated, ±1.2 kcal/mol per atom)

### SrGa2As2
Space group P2/m (No. 10), 20 atoms in the conventional cell
Cell: a = 9.582 Å, b = 4.032 Å, c = 12.484 Å, β = 95.91 °
Sr ×1 at 0.0000 0.0000 0.5000; neighbours 6 As at 3.05–3.12 Å, 6 Ga at 3.64–3.92 Å, 6 Sr at 4.03–4.30 Å
Sr ×1 at 0.5000 0.0000 0.0000; neighbours 6 As at 3.07–3.11 Å, 6 Ga at 3.64–3.82 Å, 6 Sr at 4.03–4.28 Å
Sr ×2 at 0.6998 0.5000 0.2768; neighbours 6 As at 3.13–3.21 Å, 2 Ga at 3.88 Å, 6 Sr at 4.03–4.30 Å
Ga ×2 at 0.3033 0.5000 0.1755; neighbours 1 Ga at 2.41 Å, 3 As at 2.50–2.54 Å, 3 Sr at 3.64–3.88 Å
Ga ×2 at 0.8998 0.0000 0.0534; neighbours 1 Ga at 2.45 Å, 3 As at 2.51–2.52 Å, 1 Sr at 3.82 Å
Ga ×2 at 0.1055 0.5000 0.2795; neighbours 1 Ga at 2.41 Å, 3 As at 2.52–2.54 Å, 3 Sr at 3.64–3.88 Å
Ga ×2 at 0.3920 0.0000 0.4369; neighbours 1 Ga at 2.47 Å, 3 As at 2.54 Å, 1 Sr at 3.92 Å
As ×2 at 0.4488 0.0000 0.2423; neighbours 3 Ga at 2.54 Å, 3 Sr at 3.11–3.13 Å
As ×2 at 0.9475 0.0000 0.2547; neighbours 3 Ga at 2.51 Å, 3 Sr at 3.05–3.15 Å
As ×2 at 0.2578 0.5000 0.9746; neighbours 3 Ga at 2.50–2.52 Å, 3 Sr at 3.07–3.21 Å
As ×2 at 0.2395 0.5000 0.4663; neighbours 3 Ga at 2.54 Å, 3 Sr at 3.12–3.20 Å
Volume 119.9 Å³ per formula unit, formation energy -89 kcal/mol